Crystal structures (calculated, machine-learned potential, ±5 kJ/mol per atom)

Na2ZrO3
Space group C2/c (No. 15), 48 atoms in the conventional cell
Cell: a = 5.597 Å, b = 9.708 Å, c = 11.041 Å, β = 99.96 °
Na ×4 at 0.0000 0.0849 0.7500; neighbours 6 O at 2.37 Å
Na ×4 at 0.2500 0.2500 0.0000; neighbours 6 O at 2.29–2.52 Å
Na ×8 at 0.2629 0.4211 0.5003; neighbours 6 O at 2.33–2.56 Å
Zr ×4 at 0.0000 0.4180 0.7500; neighbours 6 O at 2.11 Å
Zr ×4 at 0.0000 0.2496 0.2500; neighbours 6 O at 2.10–2.13 Å
O ×8 at 0.0941 0.4152 0.1446; neighbours 2 Zr at 2.10 Å, 4 Na at 2.33–2.54 Å
O ×8 at 0.1498 0.2704 0.6449; neighbours 2 Zr at 2.11 Å, 4 Na at 2.33–2.56 Å
O ×8 at 0.3516 0.4000 0.8569; neighbours 2 Zr at 2.12 Å, 4 Na at 2.29–2.46 Å
Volume 73.9 Å³ per formula unit, formation energy -1662 kJ/mol

Na3Os
Space group P4_2/mnm (No. 136), 16 atoms in the conventional cell
Cell: a = 9.294 Å, c = 4.862 Å
Na ×8 at 0.9643 0.6949 0.5000; neighbours 3 Os at 3.03–3.05 Å, 9 Na at 3.27–3.68 Å
Na ×4 at 0.3797 0.3797 0.5000; neighbours 7 Na at 3.16–3.31 Å, 4 Os at 3.18–3.30 Å
Os ×4 at 0.2903 0.7097 0.5000; neighbours 10 Na at 3.03–3.30 Å
Volume 105.0 Å³ per formula unit, formation energy 484 kJ/mol

Na3Os
Space group Fm-3m (No. 225), 16 atoms in the conventional cell
Cell: a = 7.203 Å
Na ×8 at 0.7500 0.7500 0.7500; neighbours 4 Os at 3.12 Å, 10 Na at 3.12–3.60 Å
Na ×4 at 0.0000 0.0000 0.0000; neighbours 8 Na at 3.12 Å, 6 Os at 3.60 Å
Os ×4 at 0.5000 0.5000 0.5000; neighbours 14 Na at 3.12–3.60 Å
Volume 93.4 Å³ per formula unit, formation energy 467 kJ/mol

NaOsSe2
Space group R3m (No. 160), 12 atoms in the conventional cell
Cell: a = 3.781 Å, c = 19.797 Å
Na ×3 at 0.3333 0.6667 0.1687; neighbours 6 Se at 2.98–3.00 Å
Os ×3 at 0.0000 0.0000 0.3341; neighbours 6 Se at 2.52 Å
Se ×3 at 0.6667 0.3333 0.2709; neighbours 3 Os at 2.52 Å, 3 Na at 2.98 Å
Se ×3 at 0.6667 0.3333 0.0646; neighbours 3 Os at 2.52 Å, 3 Na at 3.00 Å
Volume 81.8 Å³ per formula unit, formation energy -141 kJ/mol

NaP7
Space group I4_1/acd (No. 142), 128 atoms in the conventional cell, origin choice 2
Cell: a = 14.090 Å, c = 14.647 Å
Na ×16 at 0.6135 0.6365 0.6250; neighbours 6 P at 2.91–3.01 Å
P ×16 at 0.0290 0.0000 0.2500; neighbours 2 P at 2.19 Å, 2 Na at 2.91 Å
P ×32 at 0.9335 0.9399 0.1467; neighbours 3 P at 2.19 Å
P ×32 at 0.8270 0.8349 0.3259; neighbours 3 P at 2.20–2.27 Å, 1 Na at 3.01 Å
P ×32 at 0.7937 0.9320 0.2129; neighbours 3 P at 2.20 Å, 1 Na at 3.01 Å
Volume 181.7 Å³ per formula unit, formation energy -134 kJ/mol

NaPdPS4
Space group I4/mcm (No. 140), 28 atoms in the conventional cell
Cell: a = 7.221 Å, c = 12.255 Å
Na ×4 at 0.5000 0.5000 0.2500; neighbours 8 S at 3.05 Å
P ×4 at 0.0000 0.5000 0.2500; neighbours 4 S at 2.05 Å
Pd ×4 at 0.0000 0.5000 0.5000; neighbours 4 S at 2.33 Å
S ×16 at 0.3477 0.8477 0.3586; neighbours 1 P at 2.05 Å, 1 Pd at 2.33 Å, 2 Na at 3.05 Å
Volume 159.8 Å³ per formula unit, formation energy -450 kJ/mol

Na3PS4
Space group I-43m (No. 217), 16 atoms in the conventional cell
Cell: a = 6.922 Å
Na ×6 at 0.5000 0.5000 0.0000; neighbours 8 S at 2.83–3.43 Å
P ×2 at 0.0000 0.0000 0.0000; neighbours 4 S at 2.05 Å
S ×8 at 0.3287 0.6713 0.6713; neighbours 1 P at 2.05 Å, 6 Na at 2.83–3.43 Å
Volume 165.9 Å³ per formula unit, formation energy -823 kJ/mol

NaPS3
Space group P2_1/m (No. 11), 20 atoms in the conventional cell
Cell: a = 6.646 Å, b = 7.700 Å, c = 8.977 Å, β = 90.02 °
Na ×4 at 0.7980 0.5161 0.2051; neighbours 6 S at 2.83–3.20 Å
P ×2 at 0.2911 0.7500 0.1173; neighbours 4 S at 1.98–2.12 Å
P ×2 at 0.1731 0.7500 0.4273; neighbours 4 S at 1.96–2.15 Å
S ×4 at 0.7322 0.0490 0.7229; neighbours 2 P at 2.12–2.15 Å, 1 Na at 3.20 Å
S ×2 at 0.8764 0.7500 0.4491; neighbours 1 P at 1.98 Å, 2 Na at 2.88 Å
S ×2 at 0.0504 0.7500 0.9857; neighbours 1 P at 1.99 Å, 4 Na at 2.86–3.15 Å
S ×2 at 0.3456 0.7500 0.6046; neighbours 1 P at 1.96 Å, 2 Na at 2.83 Å
S ×2 at 0.5550 0.7500 0.0161; neighbours 1 P at 1.98 Å, 2 Na at 2.95 Å
Volume 114.9 Å³ per formula unit, formation energy -339 kJ/mol

Crystal structures (±1.2 kcal/mol per atom)

Na2PS3
Space group C2/m (No. 12), 24 atoms in the conventional cell
Cell: a = 6.694 Å, b = 11.123 Å, c = 7.475 Å, β = 106.94 °
Na ×4 at 0.5000 0.8381 0.5000; neighbours 6 S at 2.83–2.89 Å
Na ×4 at 0.5000 0.6848 0.0000; neighbours 6 S at 2.86–2.93 Å
P ×4 at 0.0540 0.0000 0.6572; neighbours 3 S at 2.02 Å, 1 P at 2.25 Å
S ×4 at 0.7938 0.0000 0.7436; neighbours 1 P at 2.03 Å, 4 Na at 2.87 Å
S ×8 at 0.2239 0.1517 0.7309; neighbours 1 P at 2.02 Å, 4 Na at 2.83–2.93 Å
Volume 133.1 Å³ per formula unit, formation energy -141 kcal/mol

NaSmP2S6
Space group P2_1/c (No. 14), 40 atoms in the conventional cell
Cell: a = 11.516 Å, b = 7.306 Å, c = 10.999 Å, β = 111.45 °
Na ×4 at 0.3589 0.8902 0.1222; neighbours 8 S at 2.91–3.35 Å
Sm ×4 at 0.8455 0.6110 0.0897; neighbours 9 S at 2.87–3.35 Å
P ×4 at 0.3087 0.3859 0.2531; neighbours 3 S at 1.99–2.03 Å, 1 P at 2.20 Å
P ×4 at 0.8234 0.3965 0.7487; neighbours 3 S at 2.01–2.04 Å, 1 P at 2.20 Å
S ×4 at 0.9078 0.1871 0.4365; neighbours 1 P at 2.03 Å, 2 Sm at 3.00 Å, 1 Na at 3.26 Å
S ×4 at 0.5860 0.5050 0.8365; neighbours 1 P at 1.99 Å, 2 Na at 2.91–2.95 Å, 1 Sm at 3.35 Å
S ×4 at 0.7153 0.2972 0.1316; neighbours 1 P at 2.01 Å, 1 Sm at 2.87 Å, 2 Na at 2.94–3.20 Å
S ×4 at 0.1944 0.3149 0.6476; neighbours 1 P at 2.03 Å, 2 Sm at 2.89–3.13 Å, 1 Na at 2.95 Å
S ×4 at 0.0508 0.4795 0.3153; neighbours 1 P at 2.04 Å, 2 Sm at 2.89–2.98 Å
S ×4 at 0.3826 0.3024 0.4394; neighbours 1 P at 2.01 Å, 1 Sm at 2.89 Å, 2 Na at 3.09–3.35 Å
Volume 215.3 Å³ per formula unit, formation energy -254 kcal/mol

Na5SiP3
Space group P2_1/c (No. 14), 36 atoms in the conventional cell
Cell: a = 7.865 Å, b = 7.251 Å, c = 15.135 Å, β = 120.69 °
Na ×4 at 0.9454 0.5066 0.7579; neighbours 5 P at 2.83–3.39 Å, 8 Na at 3.07–3.76 Å, 2 Si at 3.12–3.42 Å
Na ×4 at 0.5847 0.9842 0.9115; neighbours 5 P at 2.95–3.32 Å, 8 Na at 3.19–3.93 Å, 2 Si at 3.22–3.26 Å
Na ×4 at 0.2461 0.5286 0.0823; neighbours 4 P at 2.88–3.24 Å, 8 Na at 3.20–3.93 Å, 2 Si at 3.32–3.38 Å
Na ×4 at 0.6630 0.1551 0.7414; neighbours 4 P at 2.83–2.88 Å, 7 Na at 3.19–3.34 Å, 1 Si at 3.35 Å
Na ×4 at 0.3407 0.3362 0.9188; neighbours 4 P at 2.87–3.01 Å, 8 Na at 3.07–3.43 Å
Si ×4 at 0.9890 0.6387 0.4166; neighbours 4 P at 2.26–2.33 Å, 7 Na at 3.12–3.42 Å
P ×4 at 0.2601 0.7417 0.9208; neighbours 1 Si at 2.27 Å, 8 Na at 2.88–3.16 Å
P ×4 at 0.7018 0.7702 0.7785; neighbours 1 Si at 2.26 Å, 7 Na at 2.83–3.32 Å
P ×4 at 0.0192 0.3192 0.4346; neighbours 2 Si at 2.31–2.33 Å, 7 Na at 2.84–3.39 Å
Volume 185.6 Å³ per formula unit, formation energy -106 kcal/mol

Na5SnP3
Space group P2_1/c (No. 14), 36 atoms in the conventional cell
Cell: a = 8.239 Å, b = 7.387 Å, c = 15.543 Å, β = 121.63 °
Na ×4 at 0.9083 0.4969 0.7396; neighbours 4 P at 2.88–3.21 Å, 8 Na at 3.18–3.94 Å, 2 Sn at 3.31–3.36 Å
Na ×4 at 0.5892 0.0396 0.9109; neighbours 5 P at 2.95–3.34 Å, 8 Na at 3.17–4.05 Å, 2 Sn at 3.41–3.56 Å
Na ×4 at 0.7465 0.5206 0.9113; neighbours 5 P at 3.11–3.24 Å, 8 Na at 3.29–4.05 Å, 2 Sn at 3.42–3.49 Å
Na ×4 at 0.0036 0.6613 0.5817; neighbours 4 P at 2.87–2.96 Å, 8 Na at 3.18–3.50 Å
Na ×4 at 0.6847 0.8567 0.7579; neighbours 4 P at 2.84–2.89 Å, 7 Na at 3.17–3.49 Å, 1 Sn at 3.31 Å
Sn ×4 at 0.3382 0.6468 0.9108; neighbours 4 P at 2.50–2.60 Å, 7 Na at 3.31–3.56 Å, 1 Sn at 3.43 Å
P ×4 at 0.6641 0.7023 0.0710; neighbours 2 Sn at 2.56–2.60 Å, 6 Na at 2.85–3.34 Å
P ×4 at 0.0611 0.7670 0.9179; neighbours 1 Sn at 2.50 Å, 8 Na at 2.86–3.12 Å
P ×4 at 0.3603 0.7445 0.7635; neighbours 1 Sn at 2.50 Å, 8 Na at 2.84–3.32 Å
Volume 201.4 Å³ per formula unit, formation energy -97 kcal/mol

NaSnP
Space group P6_3mc (No. 186), 6 atoms in the conventional cell
Cell: a = 3.866 Å, c = 11.560 Å
Na ×2 at 0.3333 0.6667 0.2784; neighbours 3 P at 2.94 Å, 3 Sn at 3.39 Å, 6 Na at 3.87 Å
Sn ×2 at 0.0000 0.0000 0.9995; neighbours 3 P at 2.59 Å, 3 Na at 3.39 Å
P ×2 at 0.3333 0.6667 0.6129; neighbours 3 Sn at 2.59 Å, 3 Na at 2.94 Å
Volume 74.8 Å³ per formula unit, formation energy -26 kcal/mol

Na2Sr3P4
Space group P2_1/c (No. 14), 36 atoms in the conventional cell
Cell: a = 9.288 Å, b = 8.956 Å, c = 13.212 Å, β = 123.47 °
Na ×4 at 0.2308 0.9585 0.6901; neighbours 5 P at 2.80–3.20 Å, 2 Na at 3.46–3.48 Å, 7 Sr at 3.50–4.49 Å
Na ×4 at 0.6365 0.7017 0.3590; neighbours 4 P at 2.78–3.06 Å, 6 Sr at 3.14–4.32 Å, 2 Na at 3.46–3.48 Å
Sr ×4 at 0.2327 0.0590 0.4345; neighbours 7 P at 2.98–3.52 Å, 3 Na at 3.14–3.67 Å, 5 Sr at 3.36–4.39 Å
Sr ×4 at 0.0773 0.9617 0.1465; neighbours 6 P at 2.91–3.14 Å, 5 Sr at 3.36–4.36 Å, 4 Na at 3.45–4.49 Å
Sr ×4 at 0.3915 0.8198 0.0572; neighbours 6 P at 2.96–3.67 Å, 6 Na at 3.49–4.39 Å, 5 Sr at 3.70–4.49 Å
P ×4 at 0.5406 0.0208 0.6865; neighbours 3 Na at 2.78–2.96 Å, 5 Sr at 2.97–3.40 Å
P ×4 at 0.7401 0.8904 0.1135; neighbours 1 P at 2.31 Å, 2 Na at 2.80–3.06 Å, 4 Sr at 2.96–3.21 Å
P ×4 at 0.0078 0.7790 0.4613; neighbours 1 P at 2.25 Å, 3 Na at 3.01–3.09 Å, 5 Sr at 3.05–3.52 Å
P ×4 at 0.9775 0.7204 0.7801; neighbours 2 P at 2.25–2.31 Å, 5 Sr at 2.91–3.67 Å, 1 Na at 3.20 Å
Volume 229.2 Å³ per formula unit, formation energy -172 kcal/mol